Crystal structures (computed, machine-learned potential, ±3 kJ/mol per atom)

### Li4Ni3SbO8
Space group C2/m (No. 12), 32 atoms in the conventional cell
Cell: a = 10.135 Å, b = 5.894 Å, c = 5.879 Å, β = 124.97 °
Li ×2; neighbours 6 O at 2.17 Å
Li ×2; neighbours 6 O at 2.11–2.28 Å
Li ×4; neighbours 6 O at 2.08–2.14 Å
Ni ×2; neighbours 6 O at 1.88–2.05 Å
Ni ×4; neighbours 6 O at 2.05–2.08 Å
Sb ×2; neighbours 6 O at 1.97–1.99 Å
O ×4; neighbours 3 Ni at 1.88–2.05 Å, 3 Li at 2.14–2.28 Å
O ×4; neighbours 1 Sb at 1.97 Å, 2 Ni at 2.07 Å, 3 Li at 2.10–2.19 Å
O ×8; neighbours 1 Sb at 1.99 Å, 2 Ni at 2.05–2.08 Å, 3 Li at 2.08–2.17 Å
Volume 143.9 Å³ per formula unit, formation energy -2704 kJ/mol

### Li4Ni3SbO8
Space group C2/c (No. 15), 64 atoms in the conventional cell
Cell: a = 10.183 Å, b = 5.927 Å, c = 10.115 Å, β = 108.92 °
Li ×4; neighbours 6 O at 2.15–2.23 Å
Li ×8; neighbours 6 O at 2.02–2.45 Å
Li ×4; neighbours 6 O at 2.10 Å
Ni ×4; neighbours 6 O at 2.05–2.09 Å
Ni ×4; neighbours 6 O at 1.87–2.11 Å
Ni ×4; neighbours 6 O at 2.04–2.08 Å
Sb ×4; neighbours 6 O at 1.97–1.99 Å
O ×8; neighbours 3 Ni at 1.87–2.05 Å, 3 Li at 2.02–2.45 Å
O ×8; neighbours 2 Ni at 1.98–2.08 Å, 1 Sb at 1.99 Å, 3 Li at 2.11–2.23 Å
O ×8; neighbours 1 Sb at 1.97 Å, 3 Li at 2.06–2.17 Å, 2 Ni at 2.07 Å
O ×8; neighbours 1 Sb at 1.98 Å, 3 Li at 2.08–2.15 Å, 2 Ni at 2.09–2.11 Å
Volume 144.4 Å³ per formula unit, formation energy -2709 kJ/mol

### Li4Ni3SbO8
Space group C2/c (No. 15), 64 atoms in the conventional cell
Cell: a = 10.134 Å, b = 5.922 Å, c = 10.187 Å, β = 109.09 °
Li ×4; neighbours 6 O at 2.16–2.20 Å
Li ×8; neighbours 6 O at 2.02–2.45 Å
Li ×4; neighbours 6 O at 2.09–2.12 Å
Ni ×4; neighbours 6 O at 2.04–2.10 Å
Ni ×4; neighbours 6 O at 1.87–2.09 Å
Ni ×4; neighbours 6 O at 2.04–2.09 Å
Sb ×4; neighbours 6 O at 1.97–1.99 Å
O ×8; neighbours 3 Ni at 1.87–2.04 Å, 3 Li at 2.02–2.45 Å
O ×8; neighbours 1 Sb at 1.97 Å, 3 Li at 2.04–2.19 Å, 2 Ni at 2.07 Å
O ×8; neighbours 2 Ni at 1.99–2.09 Å, 1 Sb at 1.99 Å, 3 Li at 2.09–2.20 Å
O ×8; neighbours 1 Sb at 1.98 Å, 3 Li at 2.08–2.16 Å, 2 Ni at 2.09 Å
Volume 144.4 Å³ per formula unit, formation energy -2711 kJ/mol

### Li5Ni3Sb2O10
Space group P-1 (No. 2), 20 atoms in the conventional cell
Cell: a = 6.410 Å, b = 6.416 Å, c = 7.396 Å, α = 69.02 °, β = 64.62 °, γ = 60.11 °
Li ×2; neighbours 4 O at 1.89–2.05 Å
Li ×2; neighbours 4 O at 1.84–2.01 Å
Li ×1; neighbours 4 O at 1.82–1.88 Å
Ni ×1; neighbours 4 O at 1.89–2.31 Å
Ni ×2; neighbours 2 O at 1.81–1.84 Å, 1 Sb at 2.47 Å
Sb ×2; neighbours 2 O at 1.97–2.14 Å, 1 Ni at 2.47 Å
O ×2; neighbours 1 O at 1.53 Å, 1 Li at 2.01 Å, 1 Sb at 2.14 Å, 1 Ni at 2.31 Å
O ×2; neighbours 1 Ni at 1.84 Å, 2 Li at 1.93–2.05 Å, 1 Sb at 1.97 Å
O ×2; neighbours 1 O at 1.51 Å, 3 Li at 1.82–1.89 Å
O ×2; neighbours 1 O at 1.53 Å, 1 Ni at 1.81 Å, 2 Li at 1.94 Å
O ×2; neighbours 1 O at 1.51 Å, 2 Li at 1.86–1.88 Å, 1 Ni at 1.89 Å
Volume 234.2 Å³ per formula unit, formation energy -1917 kJ/mol

Crystal structure (±0.03 eV per atom)

### Li5Ni3Sb2O10
Space group P-1 (No. 2), 20 atoms in the conventional cell
Cell: a = 5.161 Å, b = 5.403 Å, c = 7.703 Å, α = 105.62 °, β = 103.71 °, γ = 102.30 °
Li ×2 at 0.2352 0.8694 0.3772; neighbours 5 O at 2.00–2.24 Å
Li ×2 at 0.4023 0.2971 0.8001; neighbours 6 O at 2.11–2.35 Å
Li ×1 at 0.5000 0.5000 0.5000; neighbours 6 O at 2.07–2.27 Å
Ni ×1 at 0.0000 0.5000 0.0000; neighbours 4 O at 2.04–2.11 Å
Ni ×2 at 0.7047 0.8962 0.8982; neighbours 6 O at 2.05–2.22 Å
Sb ×2 at 0.1037 0.7091 0.7004; neighbours 6 O at 1.95–2.03 Å
O ×2 at 0.0478 0.0498 0.8271; neighbours 1 Sb at 1.95 Å, 2 Ni at 2.05–2.10 Å, 2 Li at 2.09–2.11 Å
O ×2 at 0.3451 0.7162 0.9444; neighbours 1 Sb at 1.98 Å, 3 Ni at 2.06–2.22 Å, 2 Li at 2.12–2.35 Å
O ×2 at 0.1374 0.3462 0.5625; neighbours 2 Sb at 2.01 Å, 3 Li at 2.10–2.24 Å
O ×2 at 0.2302 0.4727 0.2453; neighbours 1 Sb at 1.99 Å, 2 Ni at 2.04–2.14 Å, 3 Li at 2.07–2.19 Å
O ×2 at 0.4345 0.8925 0.6517; neighbours 1 Sb at 1.95 Å, 4 Li at 2.00–2.27 Å, 1 Ni at 2.06 Å
Volume 192.0 Å³ per formula unit, formation energy −35.42 eV per formula unit